# Mixtures of solids and their lowest-energy products at 0 K (computed, from a machine-learned potential)

Tb2Se3 + Ag: no products of lower energy found

ZnTe + OsTe2: no products of lower energy found

AsCl5 + AgCl: no products of lower energy found

MoCl6 + 3 Mg → Mo + 3 MgCl2
Formation energies (kcal/mol): MoCl6 -125; Mg 0; Mo 0; MgCl2 -154.
ΔE = 1×(0) + 3×(-154) − 1×(-125) − 3×(0) = -337 ± 5 kcal/mol

TcF4 + RuF3: no products of lower energy found

SnBr4 + YbBr3: no products of lower energy found